Crystal structures (calculated, ±3 kJ/mol per atom)

### CaTiSi2O6
Space group Pbca (No. 61), 80 atoms in the conventional cell
Cell: a = 5.245 Å, b = 19.075 Å, c = 9.562 Å
Ca ×8 at 0.6558 0.6216 0.1506; neighbours 6 O at 2.23–2.38 Å
Ti ×8 at 0.3258 0.1235 0.9682; neighbours 6 O at 2.09–2.44 Å
Si ×8 at 0.5064 0.2305 0.6615; neighbours 4 O at 1.59–1.68 Å
Si ×8 at 0.7145 0.5273 0.8332; neighbours 4 O at 1.58–1.70 Å
O ×8 at 0.9927 0.6893 0.5171; neighbours 1 Si at 1.59 Å, 1 Ti at 2.09 Å, 1 Ca at 2.23 Å
O ×8 at 0.3258 0.9322 0.0362; neighbours 1 Si at 1.58 Å, 1 Ti at 2.11 Å, 1 Ca at 2.25 Å
O ×8 at 0.7150 0.0567 0.3465; neighbours 1 Si at 1.61 Å, 1 Ti at 2.26 Å, 2 Ca at 2.31–2.35 Å
O ×8 at 0.9064 0.9495 0.1979; neighbours 2 Si at 1.70 Å, 1 Ti at 2.44 Å
O ×8 at 0.0173 0.8143 0.6500; neighbours 1 Si at 1.61 Å, 2 Ca at 2.26–2.38 Å, 1 Ti at 2.26 Å
O ×8 at 0.2141 0.7035 0.7727; neighbours 2 Si at 1.65–1.68 Å, 1 Ti at 2.42 Å
Volume 119.6 Å³ per formula unit, formation energy -2958 kJ/mol

### Ca2ZrTiSi2O10
Space group P-1 (No. 2), 16 atoms in the conventional cell
Cell: a = 5.395 Å, b = 5.564 Å, c = 7.211 Å, α = 104.21 °, β = 102.53 °, γ = 106.59 °
Ca ×2 at 0.1618 0.8326 0.2960; neighbours 8 O at 2.26–3.03 Å
Zr ×1 at 0.5000 0.5000 0.0000; neighbours 6 O at 2.02–2.11 Å
Ti ×1 at 0.5000 0.5000 0.5000; neighbours 6 O at 1.84–2.04 Å
Si ×2 at 0.1776 0.8139 0.7451; neighbours 4 O at 1.62–1.65 Å
O ×2 at 0.5870 0.4290 0.7373; neighbours 1 Ti at 1.84 Å, 1 Zr at 2.02 Å, 1 Ca at 2.26 Å
O ×2 at 0.8905 0.7398 0.5686; neighbours 1 Si at 1.65 Å, 1 Ti at 2.02 Å, 2 Ca at 2.46–2.75 Å
O ×2 at 0.7718 0.8917 0.1098; neighbours 1 Si at 1.62 Å, 1 Zr at 2.09 Å, 1 Ca at 2.39 Å
O ×2 at 0.8235 0.3899 0.1280; neighbours 1 Si at 1.62 Å, 1 Zr at 2.11 Å, 2 Ca at 2.42–3.03 Å
O ×2 at 0.4074 0.8187 0.6275; neighbours 1 Si at 1.64 Å, 1 Ti at 2.04 Å, 2 Ca at 2.41–2.50 Å
Volume 191.3 Å³ per formula unit, formation energy -5342 kJ/mol